# Crystal structures (calculated, from a machine-learned potential, ±0.05 eV per atom)

Sm32O21
Space group R3m (No. 160), 159 atoms in the conventional cell
Cell: a = 15.256 Å, c = 18.629 Å
Sm ×18 at 0.9126 0.5844 0.8305
Sm ×9 at 0.8301 0.6603 0.6691
Sm ×3 at 0.6667 0.3333 0.8416
Sm ×9 at 0.7450 0.4899 0.5043
Sm ×18 at 0.9957 0.7438 0.9982
Sm ×3 at 0.6667 0.3333 0.3369
Sm ×9 at 0.3363 0.1682 0.1666
Sm ×9 at 0.7504 0.5007 0.9978
Sm ×9 at 0.9148 0.8297 0.8377
Sm ×9 at 0.8427 0.4213 0.6660
O ×18 at 0.9979 0.7465 0.8744
O ×18 at 0.6666 0.5853 0.7069
O ×9 at 0.5803 0.4197 0.5435
O ×9 at 0.8311 0.6621 0.0409
O ×9 at 0.7513 0.2487 0.8752
Volume 1251.6 Å³ per formula unit, formation energy -122.60 eV per formula unit

---

NaPr2Cl6
Space group P2_1/c (No. 14), 18 atoms in the conventional cell
Cell: a = 7.504 Å, b = 4.331 Å, c = 15.009 Å, β = 119.99 °
Na ×2 at 0.0000 0.0000 0.0000
Pr ×4 at 0.6666 0.7507 0.1666
Cl ×4 at 0.3835 0.2505 0.0421
Cl ×4 at 0.7007 0.2511 0.3082
Cl ×4 at 0.0843 0.7500 0.3504
Volume 211.3 Å³ per formula unit, formation energy -22.26 eV per formula unit

---

Mg6CrSiO8
Space group Amm2 (No. 38), 32 atoms in the conventional cell
Cell: a = 8.307 Å, b = 6.225 Å, c = 6.035 Å
Mg ×2 at 0.0000 0.0000 0.9923
Mg ×2 at 0.0000 0.0000 0.4919
Mg ×8 at 0.7496 0.2493 0.7438
Cr ×2 at 0.5000 0.0000 0.4747
Si ×2 at 0.5000 0.0000 0.9990
O ×4 at 0.7587 0.0000 0.9895
O ×4 at 0.7487 0.0000 0.4916
O ×4 at 0.5000 0.6970 0.3113
O ×4 at 0.0000 0.2506 0.7413
Volume 156.0 Å³ per formula unit, formation energy -42.40 eV per formula unit

---

VBO4
Space group P-1 (No. 2), 36 atoms in the conventional cell
Cell: a = 7.795 Å, b = 7.797 Å, c = 8.110 Å, α = 116.32 °, β = 105.77 °, γ = 93.85 °
V ×2 at 0.2849 0.9334 0.0291
V ×2 at 0.3138 0.1912 0.5988
V ×2 at 0.8522 0.4946 0.7322
B ×2 at 0.9608 0.8960 0.7455
B ×2 at 0.5758 0.1854 0.3925
B ×2 at 0.2456 0.5039 0.9336
O ×2 at 0.8512 0.0398 0.8343
O ×2 at 0.3706 0.9807 0.5826
O ×2 at 0.0906 0.1516 0.4569
O ×2 at 0.1547 0.9777 0.8471
O ×2 at 0.6882 0.3002 0.0363
O ×2 at 0.7389 0.3404 0.4845
O ×2 at 0.7308 0.4872 0.8764
O ×2 at 0.4865 0.1145 0.1836
O ×2 at 0.4461 0.2642 0.4958
O ×2 at 0.3449 0.3681 0.8319
O ×2 at 0.0916 0.2758 0.2338
O ×2 at 0.0508 0.4344 0.8136
Volume 69.2 Å³ per formula unit, formation energy -14.25 eV per formula unit

---

LiCuLa4O8
Space group C2/m (No. 12), 28 atoms in the conventional cell
Cell: a = 13.488 Å, b = 3.742 Å, c = 7.436 Å, β = 105.93 °
Li ×2 at 0.5000 0.5000 0.5000
La ×4 at 0.1379 0.5000 0.8095
La ×4 at 0.1355 0.5000 0.3270
Cu ×2 at 0.0000 0.0000 0.0000
O ×4 at 0.0024 0.0000 0.7607
O ×2 at 0.0000 0.5000 0.5000
O ×2 at 0.5000 0.0000 0.0000
O ×4 at 0.3211 0.5000 0.9070
O ×4 at 0.3198 0.5000 0.4123
Volume 180.5 Å³ per formula unit, formation energy -42.34 eV per formula unit

---

Sr2LuTaO6
Space group Fm-3m (No. 225), 40 atoms in the conventional cell
Cell: a = 8.236 Å
Sr ×8 at 0.2500 0.7500 0.2500
Lu ×4 at 0.5000 0.5000 0.0000
Ta ×4 at 0.0000 0.5000 0.0000
O ×24 at 0.2392 0.5000 0.0000
Volume 139.7 Å³ per formula unit, formation energy -34.94 eV per formula unit

---

Mg4Si3
Space group P1 (No. 1), 28 atoms in the conventional cell
Cell: a = 6.676 Å, b = 7.187 Å, c = 11.830 Å, α = 91.65 °, β = 93.11 °, γ = 106.38 °
Mg ×1 at 0.6237 0.8822 0.9350
Mg ×1 at 0.6447 0.4533 0.8703
Mg ×1 at 0.1310 0.8687 0.4592
Mg ×1 at 0.1729 0.5949 0.2761
Mg ×1 at 0.1233 0.8530 0.8742
Mg ×1 at 0.0162 0.2388 0.8941
Mg ×1 at 0.5914 0.8710 0.4021
Mg ×1 at 0.3755 0.2635 0.3621
Mg ×1 at 0.3952 0.8190 0.6707
Mg ×1 at 0.3073 0.2458 0.6794
Mg ×1 at 0.9263 0.9058 0.2100
Mg ×1 at 0.8136 0.2483 0.2877
Mg ×1 at 0.9760 0.4867 0.6699
Mg ×1 at 0.8811 0.9180 0.6614
Mg ×1 at 0.5689 0.5155 0.1606
Mg ×1 at 0.4252 0.9536 0.1680
Si ×1 at 0.6618 0.2016 0.5414
Si ×1 at 0.2767 0.5394 0.5030
Si ×1 at 0.3751 0.1669 0.9946
Si ×1 at 0.9032 0.6447 0.0395
Si ×1 at 0.3025 0.5612 0.8354
Si ×1 at 0.6614 0.1519 0.7436
Si ×1 at 0.7922 0.5995 0.3579
Si ×1 at 0.1747 0.2670 0.1412
Si ×1 at 0.6507 0.5590 0.5417
Si ×1 at 0.0172 0.2017 0.4909
Si ×1 at 0.2416 0.5921 0.0361
Si ×1 at 0.7514 0.2537 0.0579
Volume 135.8 Å³ per formula unit, formation energy 0.56 eV per formula unit

---

Y3I7O
Space group P6_3mc (No. 186), 22 atoms in the conventional cell
Cell: a = 8.233 Å, c = 14.015 Å
Y ×6 at 0.8524 0.7048 0.2593
I ×6 at 0.8277 0.6554 0.6225
I ×6 at 0.5026 0.4974 0.8794
I ×2 at 0.6667 0.3333 0.1356
O ×2 at 0.0000 0.0000 0.7985
Volume 411.3 Å³ per formula unit, formation energy -21.46 eV per formula unit